# Crystal structures (calculated, ±0.05 eV per atom)

YBiO3
Space group Cc (No. 9), 60 atoms in the conventional cell
Cell: a = 11.285 Å, b = 6.445 Å, c = 12.811 Å, β = 95.75 °
Y ×4; neighbours 7 O at 2.28–2.51 Å
Y ×4; neighbours 7 O at 2.29–2.45 Å
Y ×4; neighbours 7 O at 2.21–3.12 Å
Bi ×4; neighbours 5 O at 2.05–2.64 Å
Bi ×4; neighbours 5 O at 2.07–2.65 Å
Bi ×4; neighbours 5 O at 2.07–2.73 Å
O ×4; neighbours 3 Bi at 2.07–2.64 Å, 1 Y at 2.42 Å
O ×4; neighbours 3 Bi at 2.05–2.65 Å, 1 Y at 2.42 Å
O ×4; neighbours 3 Bi at 2.07–2.73 Å, 1 Y at 2.37 Å
O ×4; neighbours 1 Bi at 2.24 Å, 3 Y at 2.34–2.51 Å
O ×4; neighbours 1 Bi at 2.15 Å, 3 Y at 2.37–3.12 Å
O ×4; neighbours 3 Y at 2.28–2.34 Å, 1 Bi at 2.32 Å
O ×4; neighbours 3 Y at 2.25–2.45 Å, 1 Bi at 2.37 Å
O ×4; neighbours 3 Y at 2.21–2.36 Å, 1 Bi at 2.39 Å
O ×4; neighbours 1 Bi at 2.22 Å, 3 Y at 2.25–2.51 Å
Volume 77.3 Å³ per formula unit, formation energy -12.40 eV per formula unit

CsInS2
Space group C2/c (No. 15), 64 atoms in the conventional cell
Cell: a = 11.108 Å, b = 11.109 Å, c = 16.257 Å, β = 99.86 °
Cs ×8; neighbours 8 S at 3.47–3.97 Å
Cs ×8; neighbours 8 S at 3.47–3.98 Å
In ×8; neighbours 4 S at 2.45–2.47 Å
In ×8; neighbours 4 S at 2.45–2.47 Å
S ×4; neighbours 2 In at 2.45 Å, 4 Cs at 3.52–3.60 Å
S ×8; neighbours 2 In at 2.46 Å, 4 Cs at 3.47–3.98 Å
S ×8; neighbours 2 In at 2.45 Å, 4 Cs at 3.52–3.60 Å
S ×8; neighbours 2 In at 2.47 Å, 4 Cs at 3.49–3.97 Å
S ×4; neighbours 2 In at 2.45 Å, 4 Cs at 3.52–3.60 Å
Volume 123.5 Å³ per formula unit, formation energy -4.81 eV per formula unit

Mg2HPO5
Space group P2_1/c (No. 14), 144 atoms in the conventional cell
Cell: a = 9.616 Å, b = 12.808 Å, c = 12.041 Å, β = 108.52 °
Mg ×4; neighbours 5 O at 1.97–2.07 Å
Mg ×4; neighbours 6 O at 2.04–2.15 Å
Mg ×4; neighbours 5 O at 1.98–2.05 Å
Mg ×4; neighbours 6 O at 2.04–2.16 Å
Mg ×4; neighbours 5 O at 1.98–2.08 Å
Mg ×4; neighbours 6 O at 2.05–2.19 Å
Mg ×4; neighbours 5 O at 1.98–2.12 Å
Mg ×4; neighbours 6 O at 2.04–2.25 Å
P ×4; neighbours 4 O at 1.53–1.55 Å
P ×4; neighbours 4 O at 1.53–1.55 Å
P ×4; neighbours 4 O at 1.53 Å
P ×4; neighbours 4 O at 1.53–1.55 Å
H ×4; neighbours 1 O at 0.96 Å
H ×4; neighbours 1 O at 0.96 Å
H ×4; neighbours 1 O at 0.96 Å
H ×4; neighbours 1 O at 0.96 Å
O ×4; neighbours 1 P at 1.55 Å, 2 Mg at 2.00–2.08 Å
O ×4; neighbours 1 P at 1.53 Å, 2 Mg at 2.11–2.19 Å
O ×4; neighbours 1 P at 1.53 Å, 2 Mg at 2.07–2.10 Å
O ×4; neighbours 1 P at 1.53 Å, 2 Mg at 2.05 Å
O ×4; neighbours 1 P at 1.53 Å, 2 Mg at 2.10–2.25 Å
O ×4; neighbours 1 P at 1.54 Å, 2 Mg at 2.01–2.08 Å
O ×4; neighbours 1 P at 1.54 Å, 2 Mg at 2.02–2.05 Å
O ×4; neighbours 1 P at 1.55 Å, 2 Mg at 2.03–2.16 Å
O ×4; neighbours 1 P at 1.54 Å, 2 Mg at 2.03–2.12 Å
O ×4; neighbours 1 P at 1.54 Å, 2 Mg at 2.00–2.11 Å
O ×4; neighbours 1 P at 1.53 Å, 2 Mg at 2.09 Å
O ×4; neighbours 1 P at 1.53 Å, 2 Mg at 1.99–2.07 Å
O ×4; neighbours 1 P at 1.53 Å, 2 Mg at 2.08–2.19 Å
O ×4; neighbours 1 P at 1.53 Å, 2 Mg at 2.11 Å
O ×4; neighbours 1 P at 1.54 Å, 2 Mg at 2.01–2.03 Å
O ×4; neighbours 1 P at 1.55 Å, 2 Mg at 2.11–2.15 Å
O ×4; neighbours 1 H at 0.96 Å, 3 Mg at 1.97–2.05 Å
O ×4; neighbours 1 H at 0.96 Å, 3 Mg at 1.98–2.16 Å
O ×4; neighbours 1 H at 0.96 Å, 3 Mg at 1.98–2.13 Å
O ×4; neighbours 1 H at 0.96 Å, 3 Mg at 1.98–2.04 Å
Volume 87.9 Å³ per formula unit, formation energy -24.62 eV per formula unit

Bi7Mo2As3O24
Space group Pbcn (No. 60), 144 atoms in the conventional cell
Cell: a = 16.116 Å, b = 23.788 Å, c = 5.271 Å
Bi ×8; neighbours 5 O at 2.12–2.78 Å
Bi ×8; neighbours 8 O at 2.18–2.78 Å
Bi ×8; neighbours 7 O at 2.12–2.76 Å
Bi ×4; neighbours 8 O at 2.20–2.70 Å
Mo ×4; neighbours 6 O at 1.74–2.46 Å
Mo ×4; neighbours 6 O at 1.73–2.29 Å
As ×4; neighbours 4 O at 1.69 Å
As ×8; neighbours 4 O at 1.68–1.71 Å
O ×8; neighbours 1 As at 1.69 Å, 2 Bi at 2.48–2.61 Å
O ×8; neighbours 1 Mo at 1.73 Å, 1 Bi at 2.62 Å
O ×8; neighbours 1 Mo at 1.84 Å, 2 Bi at 2.20–2.66 Å
O ×8; neighbours 1 Mo at 1.89 Å, 2 Bi at 2.12–2.50 Å
O ×8; neighbours 1 As at 1.70 Å, 2 Bi at 2.27–2.74 Å
O ×8; neighbours 1 As at 1.70 Å, 1 Bi at 2.39 Å, 1 Mo at 2.46 Å
O ×8; neighbours 3 Bi at 2.12–2.18 Å
O ×8; neighbours 1 Mo at 1.74 Å, 2 Bi at 2.68–2.76 Å
O ×8; neighbours 1 As at 1.68 Å, 2 Bi at 2.53–2.70 Å
O ×8; neighbours 1 As at 1.71 Å, 2 Bi at 2.16–2.78 Å
O ×8; neighbours 4 Bi at 2.15–2.56 Å
O ×8; neighbours 1 As at 1.69 Å, 1 Mo at 2.29 Å, 1 Bi at 2.78 Å
Volume 505.2 Å³ per formula unit, formation energy -55.39 eV per formula unit